Relaxed crystal structures (calculated, ±1.2 kcal/mol per atom)

Tl3AsF6
Space group P1 (No. 1), 10 atoms in the conventional cell
Cell: a = 6.245 Å, b = 6.288 Å, c = 6.536 Å, α = 112.98 °, β = 92.63 °, γ = 119.30 °
Tl ×1; neighbours 3 F at 2.51–2.95 Å
Tl ×1; neighbours 5 F at 2.51–2.97 Å
Tl ×1; neighbours 5 F at 2.43–3.02 Å
As ×1; neighbours 4 F at 1.76–2.05 Å
F ×1; neighbours 1 As at 1.85 Å, 2 Tl at 2.82–2.93 Å
F ×1; neighbours 1 As at 2.05 Å, 3 Tl at 2.64–2.95 Å
F ×1; neighbours 3 Tl at 2.43–2.51 Å
F ×1; neighbours 1 As at 1.76 Å, 1 Tl at 2.97 Å
F ×1; neighbours 1 As at 1.77 Å, 1 Tl at 3.02 Å
F ×1; neighbours 3 Tl at 2.45–2.57 Å
Volume 196.9 Å³ per formula unit, formation energy -439 kcal/mol

---

Xe2AsF9
Space group C2/c (No. 15), 144 atoms in the conventional cell
Cell: a = 25.426 Å, b = 8.392 Å, c = 15.195 Å, β = 126.07 °
As ×8; neighbours 6 F at 1.72 Å
As ×4; neighbours 6 F at 1.72 Å
Xe ×8; neighbours 2 F at 1.92–2.16 Å
Xe ×8; neighbours 2 F at 1.92–2.16 Å
Xe ×8; neighbours 2 F at 1.92–2.17 Å
F ×8; neighbours 1 As at 1.72 Å
F ×8; neighbours 1 As at 1.73 Å
F ×8; neighbours 1 As at 1.72 Å
F ×8; neighbours 1 As at 1.72 Å
F ×8; neighbours 1 As at 1.73 Å
F ×8; neighbours 1 As at 1.72 Å
F ×8; neighbours 1 As at 1.72 Å
F ×8; neighbours 1 Xe at 1.92 Å
F ×8; neighbours 1 As at 1.73 Å
F ×8; neighbours 1 Xe at 1.92 Å
F ×8; neighbours 1 Xe at 1.92 Å
F ×8; neighbours 2 Xe at 2.16 Å
F ×8; neighbours 1 As at 1.73 Å
F ×4; neighbours 2 Xe at 2.16 Å
Volume 218.4 Å³ per formula unit, formation energy -391 kcal/mol

---

XeAsF7
Space group P2_1/c (No. 14), 36 atoms in the conventional cell
Cell: a = 6.203 Å, b = 6.124 Å, c = 15.795 Å, β = 99.80 °
As ×4; neighbours 6 F at 1.70–1.84 Å
Xe ×4; neighbours 2 F at 1.90–2.23 Å
F ×4; neighbours 1 Xe at 1.90 Å
F ×4; neighbours 1 As at 1.84 Å, 1 Xe at 2.23 Å
F ×4; neighbours 1 As at 1.71 Å
F ×4; neighbours 1 As at 1.70 Å
F ×4; neighbours 1 As at 1.70 Å
F ×4; neighbours 1 As at 1.72 Å
F ×4; neighbours 1 As at 1.71 Å
Volume 147.8 Å³ per formula unit, formation energy -353 kcal/mol

---

Fe12As5
Space group R32 (No. 155), 51 atoms in the conventional cell
Cell: a = 6.749 Å, c = 16.058 Å
Fe ×9; neighbours 10 Fe at 2.46–2.86 Å, 4 As at 2.66–2.74 Å
Fe ×18; neighbours 5 As at 2.37–3.12 Å, 10 Fe at 2.47–3.05 Å
Fe ×6; neighbours 3 As at 2.34 Å, 9 Fe at 2.46–2.79 Å
Fe ×3; neighbours 5 As at 2.33–2.35 Å, 6 Fe at 2.78 Å
As ×9; neighbours 11 Fe at 2.34–3.12 Å
As ×6; neighbours 10 Fe at 2.33–2.66 Å
Volume 211.2 Å³ per formula unit, formation energy -27 kcal/mol

---

GdFeAsO
Space group P4/nmm (No. 129), 8 atoms in the conventional cell
Cell: a = 3.903 Å, c = 8.281 Å
Gd ×2; neighbours 4 O at 2.26 Å, 4 As at 3.22 Å, 4 Fe at 3.58 Å
Fe ×2; neighbours 4 As at 2.37 Å, 4 Fe at 2.76 Å, 4 Gd at 3.58 Å
As ×2; neighbours 4 Fe at 2.37 Å, 4 Gd at 3.22 Å
O ×2; neighbours 4 Gd at 2.26 Å
Volume 63.1 Å³ per formula unit, formation energy -181 kcal/mol

---

Fe12Ge3As2
Space group R32 (No. 155), 51 atoms in the conventional cell
Cell: a = 6.807 Å, c = 15.824 Å
Fe ×18; neighbours 3 Ge at 2.40–3.05 Å, 2 As at 2.45–2.62 Å, 10 Fe at 2.47–3.18 Å
Fe ×6; neighbours 3 Ge at 2.37 Å, 9 Fe at 2.46–2.81 Å
Fe ×3; neighbours 2 As at 2.33 Å, 3 Ge at 2.34 Å, 6 Fe at 2.76 Å
Fe ×9; neighbours 10 Fe at 2.46–2.91 Å, 2 As at 2.66 Å, 2 Ge at 2.70 Å
Ge ×9; neighbours 11 Fe at 2.34–3.05 Å
As ×6; neighbours 10 Fe at 2.33–2.66 Å
Volume 211.7 Å³ per formula unit, formation energy -16 kcal/mol

---

KFe3H2As4O16
Space group C2/c (No. 15), 104 atoms in the conventional cell
Cell: a = 18.836 Å, b = 6.570 Å, c = 10.911 Å, β = 100.44 °
K ×4; neighbours 8 O at 2.71–3.10 Å
Fe ×4; neighbours 6 O at 1.94–2.08 Å
Fe ×8; neighbours 6 O at 1.93–2.09 Å
As ×8; neighbours 4 O at 1.66–1.72 Å
As ×8; neighbours 4 O at 1.65–1.73 Å
H ×8; neighbours 1 O at 0.98 Å
O ×8; neighbours 1 As at 1.66 Å, 1 Fe at 1.93 Å, 1 K at 2.71 Å
O ×8; neighbours 1 As at 1.67 Å, 1 Fe at 1.94 Å
O ×8; neighbours 1 As at 1.67 Å, 1 Fe at 1.97 Å, 1 K at 3.10 Å
O ×8; neighbours 1 H at 0.98 Å, 1 As at 1.72 Å, 1 K at 2.77 Å
O ×8; neighbours 1 As at 1.65 Å, 1 Fe at 1.99 Å, 1 K at 2.76 Å
O ×8; neighbours 1 As at 1.66 Å, 1 Fe at 2.01 Å
O ×8; neighbours 1 As at 1.72 Å, 2 Fe at 2.08–2.09 Å
O ×8; neighbours 1 As at 1.73 Å, 2 Fe at 2.02–2.07 Å
Volume 332.0 Å³ per formula unit, formation energy -956 kcal/mol

---

Fe4H4As4O19
Space group P-1 (No. 2), 31 atoms in the conventional cell
Cell: a = 6.530 Å, b = 6.548 Å, c = 8.958 Å, α = 85.08 °, β = 76.13 °, γ = 75.61 °
Fe ×2; neighbours 6 O at 1.89–2.18 Å
Fe ×2; neighbours 6 O at 1.87–2.13 Å
As ×2; neighbours 4 O at 1.66–1.71 Å
As ×2; neighbours 4 O at 1.65–1.70 Å
H ×2; neighbours 1 O at 0.97 Å
H ×2; neighbours 1 O at 0.98 Å
O ×2; neighbours 1 As at 1.70 Å, 2 Fe at 2.02–2.18 Å
O ×2; neighbours 1 As at 1.70 Å, 2 Fe at 2.02–2.13 Å
O ×2; neighbours 1 As at 1.69 Å, 1 Fe at 1.94 Å
O ×2; neighbours 2 H at 0.97 Å, 1 Fe at 2.05 Å
O ×2; neighbours 1 As at 1.67 Å, 1 Fe at 1.92 Å
O ×2; neighbours 1 As at 1.65 Å, 1 Fe at 1.87 Å
O ×2; neighbours 1 As at 1.66 Å, 1 Fe at 1.89 Å
O ×2; neighbours 1 As at 1.71 Å, 2 Fe at 2.04–2.11 Å
O ×2; neighbours 1 As at 1.67 Å, 1 Fe at 1.96 Å
O ×1
Volume 360.0 Å³ per formula unit, formation energy -976 kcal/mol